Polymorphs of MgCuMn4O8 (calculated, ±2 kcal/mol)

a) P-1, 151.9 Å³ per formula unit, energy above the lowest 20.0 kcal/mol
   Mg: 6 O at 2.03–2.19 Å
   Mn: 6 O at 1.89–2.23 Å
   Cu: 6 O at 2.02–2.39 Å
   O: 2 to 4 Mn at 1.89–2.23 Å, 0 to 1 Cu at 2.02–2.39 Å, 0 to 1 Mg at 2.03–2.19 Å
b) Cm, 158.5 Å³ per formula unit, energy above the lowest 39.4 kcal/mol
   Mg: 4 O at 1.88–2.03 Å
   Mn: 5 to 6 O at 1.86–2.39 Å, 0 to 2 Mn at 2.76 Å
   Cu: 5 O at 1.98–2.03 Å
   O: 2 to 3 Mn at 1.86–2.39 Å, 0 to 1 Cu at 1.98–2.03 Å, 0 to 1 Mg at 1.88–2.03 Å
c) P-1, 148.8 Å³ per formula unit, energy above the lowest 24.3 kcal/mol
   Mg: 6 O at 2.11–2.14 Å
   Mn: 6 O at 1.87–2.43 Å, 0 to 2 Mn at 2.79 Å
   Cu: 6 O at 1.92–2.33 Å
   O: 2 to 4 Mn at 1.87–2.43 Å, 0 to 1 Mg at 2.11–2.14 Å, 0 to 1 Cu at 1.92–2.33 Å
d) P1, 148.7 Å³ per formula unit, energy above the lowest 0.0 kcal/mol
   Mg: 4 O at 1.96–2.02 Å
   Mn: 4 to 6 O at 1.89–2.18 Å
   Cu: 6 O at 1.96–2.31 Å
   O: 2 to 4 Mn at 1.89–2.18 Å, 0 to 1 Cu at 1.96–2.31 Å, 0 to 1 Mg at 1.96–2.02 Å

---

Polymorphs of MgCuMn5O12 (±12 kJ/mol)

a) P1, 199.8 Å³ per formula unit, energy above the lowest 9.4 kJ/mol; a = 4.947 Å, b = 4.947 Å, c = 9.483 Å, α = 84.7 °, β = 80.4 °, γ = 60.8 °
   Mg: 6 O at 2.10–2.13 Å
   Mn: 6 O at 1.85–2.17 Å
   Cu: 6 O at 1.97–2.02 Å
   O: 2 to 3 Mn at 1.85–2.17 Å, 0 to 1 Cu at 1.97–2.02 Å, 0 to 1 Mg at 2.10–2.13 Å

b) Cm, 197.7 Å³ per formula unit, energy above the lowest 0.0 kJ/mol; a = 5.008 Å, b = 8.539 Å, c = 9.416 Å, β = 100.8 °
   Mg: 6 O at 2.09–2.15 Å
   Mn: 6 O at 1.85–2.16 Å
   Cu: 6 O at 1.94–2.06 Å
   O: 2 to 3 Mn at 1.85–2.16 Å, 0 to 1 Cu at 1.94–2.06 Å, 0 to 1 Mg at 2.09–2.15 Å

c) Cm, 197.5 Å³ per formula unit, energy above the lowest 3.2 kJ/mol; a = 4.970 Å, b = 8.542 Å, c = 9.469 Å, β = 100.7 °
   Mg: 6 O at 2.05–2.19 Å
   Mn: 6 O at 1.86–1.97 Å
   Cu: 6 O at 1.94–2.12 Å
   O: 2 to 3 Mn at 1.86–1.97 Å, 0 to 1 Cu at 1.94–2.12 Å, 0 to 1 Mg at 2.05–2.19 Å

---

Polymorphs of MgCuMnV4O12 (±3 kcal/mol)

1) P1, 239.3 Å³ per formula unit, energy above the lowest 0.0 kcal/mol
   Mg: 6 O at 2.05–2.30 Å
   Mn: 6 O at 2.01–2.28 Å
   V: 4 to 5 O at 1.63–2.63 Å
   Cu: 5 O at 2.08–2.35 Å
   O: 1 to 2 V at 1.63–2.63 Å, 0 to 1 Cu at 2.08–2.35 Å, 0 to 1 Mn at 2.01–2.28 Å, 0 to 1 Mg at 2.05–2.30 Å
2) P1, 241.2 Å³ per formula unit, energy above the lowest 2.0 kcal/mol
   Mg: 5 O at 2.01–2.15 Å
   Mn: 6 O at 2.05–2.22 Å
   V: 4 to 5 O at 1.61–2.72 Å
   Cu: 4 O at 1.96–2.08 Å
   O: 1 to 3 V at 1.61–2.72 Å, 0 to 1 Mg at 2.01–2.15 Å, 0 to 1 Cu at 1.96–2.08 Å, 0 to 1 Mn at 2.05–2.22 Å

---

Polymorphs of MgCuN (±7 meV/atom)

1) Pnma, 34.1 Å³ per formula unit, energy above the lowest 110 meV/atom; a = 7.552 Å, b = 3.354 Å, c = 5.380 Å
   Mg (0.647, 0.750, 0.422): 4 N at 2.11–2.20 Å
   Cu (0.573, 0.750, 0.879): 2 N at 2.02 Å, 2 Cu at 2.40 Å
   N (0.870, 0.750, 0.185): 2 Cu at 2.02 Å, 4 Mg at 2.11–2.20 Å

2) P4/mmm, 35.7 Å³ per formula unit, energy above the lowest 0 meV/atom; a = 3.090 Å, c = 3.739 Å
   Mg (0.500, 0.500, 0.000): 4 N at 2.18 Å
   Cu (0.000, 0.000, 0.500): 2 N at 1.87 Å
   N (0.000, 0.000, 0.000): 2 Cu at 1.87 Å, 4 Mg at 2.18 Å